## Relaxed crystal structures (calculated, ±0.05 eV/atom)

FeH5CPO8
Space group P2_1/c (No. 14), 64 atoms in the conventional cell
Cell: a = 7.103 Å, b = 9.237 Å, c = 9.498 Å, β = 103.11 °
Fe ×4 at 0.1887 0.6829 0.9625
P ×4 at 0.9672 0.6060 0.2119
H ×4 at 0.7325 0.6368 0.3202
H ×4 at 0.4145 0.8235 0.1949
H ×4 at 0.5117 0.8364 0.0606
H ×4 at 0.7506 0.5152 0.5263
H ×4 at 0.8185 0.6741 0.5403
C ×4 at 0.4688 0.4650 0.0640
O ×4 at 0.0076 0.6957 0.0866
O ×4 at 0.9621 0.4447 0.1813
O ×4 at 0.1118 0.8608 0.8533
O ×4 at 0.3894 0.8181 0.0896
O ×4 at 0.3210 0.5140 0.0959
O ×4 at 0.4269 0.6374 0.8748
O ×4 at 0.7604 0.6572 0.2242
O ×4 at 0.7124 0.6121 0.4912
Volume 151.7 Å³ per formula unit, formation energy -1.558 eV/atom

---

FeH18C6P3S6O6
Space group C2/c (No. 15), 160 atoms in the conventional cell
Cell: a = 14.055 Å, b = 10.966 Å, c = 12.712 Å, β = 96.93 °
Fe ×4 at 0.0000 0.1535 0.7500
P ×4 at 0.0000 0.4336 0.7500
P ×8 at 0.6807 0.5258 0.8542
H ×8 at 0.1085 0.5500 0.9846
H ×8 at 0.0903 0.3956 0.9452
H ×8 at 0.1864 0.4805 0.9010
H ×8 at 0.8855 0.7019 0.8407
H ×8 at 0.7732 0.7637 0.8667
H ×8 at 0.7845 0.6961 0.7411
H ×8 at 0.0867 0.7909 0.8553
H ×8 at 0.0764 0.8682 0.9773
H ×8 at 0.1577 0.7437 0.9745
C ×8 at 0.1134 0.4851 0.9212
C ×8 at 0.8082 0.6925 0.8258
C ×8 at 0.1249 0.8209 0.9306
S ×8 at 0.0902 0.3249 0.6847
S ×8 at 0.0928 0.1300 0.9271
S ×8 at 0.6244 0.5074 0.7035
O ×8 at 0.0512 0.5291 0.8302
O ×8 at 0.7867 0.5746 0.8672
O ×8 at 0.7030 0.4001 0.9123
Volume 486.2 Å³ per formula unit, formation energy -0.559 eV/atom

---

FeH6C2PSO7
Space group P2_1/c (No. 14), 72 atoms in the conventional cell
Cell: a = 11.573 Å, b = 7.212 Å, c = 9.745 Å, β = 110.21 °
Fe ×4 at 0.4944 0.3591 0.7572
P ×4 at 0.3435 0.3958 0.9722
H ×4 at 0.1285 0.4560 0.8542
H ×4 at 0.1606 0.3619 0.0322
H ×4 at 0.5207 0.6110 0.5853
H ×4 at 0.1288 0.8396 0.9321
H ×4 at 0.2675 0.9599 0.0329
H ×4 at 0.1283 0.0036 0.0701
C ×4 at 0.1677 0.9687 0.9870
C ×4 at 0.1819 0.3516 0.9317
S ×4 at 0.1256 0.1365 0.8479
O ×4 at 0.3623 0.4244 0.8258
O ×4 at 0.3709 0.5722 0.0628
O ×4 at 0.4168 0.2275 0.0523
O ×4 at 0.1865 0.0931 0.7454
O ×4 at 0.9929 0.1507 0.7926
O ×4 at 0.4977 0.6034 0.6721
O ×4 at 0.6830 0.2761 0.7123
Volume 190.8 Å³ per formula unit, formation energy -0.861 eV/atom

---

FeH12C4S4O6
Space group P-1 (No. 2), 27 atoms in the conventional cell
Cell: a = 6.634 Å, b = 7.135 Å, c = 7.602 Å, α = 68.76 °, β = 70.08 °, γ = 78.95 °
Fe ×1 at 0.0000 0.0000 0.0000
H ×2 at 0.8102 0.6757 0.0580
H ×2 at 0.7899 0.6800 0.2745
H ×2 at 0.2722 0.3646 0.2135
H ×2 at 0.1211 0.5280 0.1155
H ×2 at 0.4576 0.3150 0.4280
H ×2 at 0.3366 0.5277 0.3970
C ×2 at 0.1075 0.9479 0.3909
C ×2 at 0.8949 0.0530 0.4172
S ×2 at 0.2697 0.8734 0.2037
S ×2 at 0.7388 0.1307 0.2707
O ×2 at 0.8781 0.7148 0.1355
O ×2 at 0.2357 0.4246 0.0914
O ×2 at 0.3185 0.3858 0.4699
Volume 314.4 Å³ per formula unit, formation energy -0.643 eV/atom

---

FeSi6C20H54
Space group C2/c (No. 15), 324 atoms in the conventional cell
Cell: a = 15.900 Å, b = 8.738 Å, c = 22.689 Å, β = 109.86 °
Fe ×4 at 0.2500 0.2500 0.5000
Si ×8 at 0.6563 0.8386 0.5942
Si ×8 at 0.8164 0.6166 0.6401
Si ×8 at 0.8490 0.9596 0.6181
H ×8 at 0.5487 0.0486 0.5666
H ×8 at 0.6187 0.0646 0.5214
H ×8 at 0.6565 0.1275 0.5999
H ×8 at 0.0040 0.2355 0.5403
H ×8 at 0.5837 0.5904 0.5463
H ×8 at 0.0656 0.2367 0.4894
H ×8 at 0.0783 0.3488 0.6709
H ×8 at 0.6929 0.8894 0.7082
H ×8 at 0.6570 0.6986 0.6914
H ×8 at 0.6744 0.4918 0.6440
H ×8 at 0.7670 0.3676 0.6641
H ×8 at 0.7091 0.4100 0.5849
H ×8 at 0.8187 0.6996 0.7465
H ×8 at 0.9207 0.7422 0.7355
H ×8 at 0.8969 0.5526 0.7508
H ×8 at 0.8837 0.4930 0.5672
H ×8 at 0.9299 0.4210 0.6439
H ×8 at 0.9651 0.6005 0.6251
H ×8 at 0.8616 0.9816 0.7305
H ×8 at 0.7751 0.1012 0.6842
H ×8 at 0.8876 0.1555 0.7013
H ×8 at 0.9970 0.8328 0.6760
H ×8 at 0.0079 0.0207 0.6517
H ×8 at 0.9868 0.8693 0.5976
H ×8 at 0.7568 0.1430 0.5355
H ×8 at 0.8441 0.0596 0.5146
H ×8 at 0.8678 0.2065 0.5707
C ×8 at 0.7708 0.7923 0.5925
C ×8 at 0.6180 0.0388 0.5683
C ×8 at 0.5703 0.7123 0.5377
C ×8 at 0.6459 0.8155 0.6737
C ×8 at 0.7327 0.4590 0.6320
C ×8 at 0.8674 0.6575 0.7262
C ×8 at 0.9073 0.5257 0.6166
C ×8 at 0.8418 0.0580 0.6900
C ×8 at 0.9709 0.9134 0.6375
C ×8 at 0.8261 0.1053 0.5536
Volume 741.2 Å³ per formula unit, formation energy -0.188 eV/atom

---

HgFeC4N4S4
Space group I-4 (No. 82), 28 atoms in the conventional cell
Cell: a = 11.223 Å, c = 4.187 Å
Fe ×2 at 0.5000 0.0000 0.2500
Hg ×2 at 0.5000 0.5000 0.0000
C ×8 at 0.7306 0.9169 0.6241
S ×8 at 0.8515 0.8699 0.8086
N ×8 at 0.6437 0.9488 0.4974
Volume 263.7 Å³ per formula unit, formation energy 0.169 eV/atom

---

Ho2Fe17C2
Space group C2/m (No. 12), 42 atoms in the conventional cell
Cell: a = 9.653 Å, b = 8.542 Å, c = 6.487 Å, β = 98.72 °
Ho ×4 at 0.6568 0.0000 0.8383
Fe ×4 at 0.9036 0.0000 0.5960
Fe ×4 at 0.3456 0.0000 0.6483
Fe ×8 at 0.5974 0.2529 0.1575
Fe ×4 at 0.5000 0.2077 0.5000
Fe ×8 at 0.3584 0.6426 0.2173
Fe ×2 at 0.0000 0.0000 0.0000
Fe ×4 at 0.7500 0.7500 0.5000
C ×4 at 0.2500 0.7500 0.0000
Volume 264.3 Å³ per formula unit, formation energy -0.039 eV/atom

---

Ho2Fe17C
Space group C2/m (No. 12), 40 atoms in the conventional cell
Cell: a = 9.619 Å, b = 8.578 Å, c = 6.397 Å, β = 99.23 °
Ho ×4 at 0.3391 0.0000 0.6555
Fe ×4 at 0.5000 0.2164 0.0000
Fe ×8 at 0.1466 0.1457 0.2940
Fe ×4 at 0.0963 0.0000 0.9031
Fe ×2 at 0.0000 0.0000 0.5000
Fe ×4 at 0.2500 0.7500 0.0000
Fe ×8 at 0.4038 0.7481 0.3461
Fe ×4 at 0.6560 0.0000 0.8479
C ×2 at 0.5000 0.0000 0.0000
Volume 260.5 Å³ per formula unit, formation energy -0.016 eV/atom

* * *

## Relaxed crystal structure

### Ho8Fe68C3
Space group Pm (No. 6), 79 atoms in the conventional cell
Cell: a = 8.533 Å, b = 8.261 Å, c = 14.725 Å, β = 90.12 °
Ho ×1 at 0.4993 0.0000 0.8339; neighbours 20 Fe at 2.94–3.21 Å
Ho ×1 at 0.0006 0.0000 0.3329; neighbours 20 Fe at 2.94–3.19 Å
Ho ×1 at 0.0015 0.5000 0.6666; neighbours 2 C at 2.49 Å, 20 Fe at 2.95–3.27 Å
Ho ×1 at 0.4999 0.5000 0.1655; neighbours 1 C at 2.49 Å, 20 Fe at 2.95–3.24 Å
Ho ×1 at 0.9996 0.5000 0.0030; neighbours 1 C at 2.46 Å, 18 Fe at 2.94–3.33 Å, 2 Ho at 4.13 Å
Ho ×1 at 0.4955 0.5000 0.5016; neighbours 2 C at 2.46 Å, 18 Fe at 2.97–3.37 Å, 2 Ho at 4.13 Å
Ho ×1 at 0.9995 0.0000 0.0001; neighbours 18 Fe at 2.98–3.30 Å, 2 Ho at 4.13 Å
Ho ×1 at 0.5003 0.0000 0.5001; neighbours 18 Fe at 2.99–3.31 Å, 2 Ho at 4.13 Å
Fe ×2 at 0.4985 0.2306 0.6670; neighbours 9 Fe at 2.45–2.68 Å, 3 Ho at 3.11–3.30 Å
Fe ×2 at 0.0001 0.2325 0.1654; neighbours 9 Fe at 2.46–2.66 Å, 3 Ho at 3.10–3.26 Å
Fe ×2 at 0.7492 0.2302 0.9177; neighbours 9 Fe at 2.45–2.67 Å, 3 Ho at 3.10–3.33 Å
Fe ×2 at 0.2503 0.2307 0.4172; neighbours 9 Fe at 2.45–2.67 Å, 3 Ho at 3.11–3.30 Å
Fe ×2 at 0.2491 0.2302 0.9178; neighbours 9 Fe at 2.46–2.66 Å, 3 Ho at 3.10–3.33 Å
Fe ×2 at 0.7511 0.2287 0.4164; neighbours 9 Fe at 2.46–2.68 Å, 3 Ho at 3.10–3.37 Å
Fe ×2 at 0.9992 0.2682 0.8339; neighbours 1 C at 1.91 Å, 9 Fe at 2.48–2.67 Å, 3 Ho at 3.12–3.30 Å
Fe ×2 at 0.5003 0.2683 0.3333; neighbours 1 C at 1.91 Å, 9 Fe at 2.48–2.67 Å, 3 Ho at 3.12–3.31 Å
Fe ×2 at 0.7499 0.2684 0.5836; neighbours 1 C at 1.91 Å, 9 Fe at 2.48–2.67 Å, 3 Ho at 3.12–3.31 Å
Fe ×2 at 0.2489 0.2675 0.0833; neighbours 9 Fe at 2.46–2.67 Å, 3 Ho at 3.10–3.30 Å
Fe ×2 at 0.2502 0.2680 0.5835; neighbours 9 Fe at 2.47–2.68 Å, 3 Ho at 3.09–3.31 Å
Fe ×2 at 0.7505 0.2679 0.0833; neighbours 9 Fe at 2.46–2.68 Å, 3 Ho at 3.10–3.30 Å
Fe ×1 at 0.6490 0.5000 0.9803; neighbours 11 Fe at 2.40–3.50 Å, 2 Ho at 3.01 Å
Fe ×1 at 0.1500 0.5000 0.4791; neighbours 11 Fe at 2.40–3.51 Å, 2 Ho at 2.97–3.04 Å
Fe ×1 at 0.2163 0.5000 0.8365; neighbours 1 C at 1.85 Å, 10 Fe at 2.41–2.69 Å, 2 Ho at 3.07–3.10 Å
Fe ×1 at 0.7172 0.5000 0.3347; neighbours 1 C at 1.85 Å, 10 Fe at 2.37–2.70 Å, 2 Ho at 3.10 Å
Fe ×1 at 0.6363 0.5000 0.6914; neighbours 1 C at 1.86 Å, 10 Fe at 2.40–2.70 Å, 2 Ho at 3.04–3.14 Å
Fe ×1 at 0.1435 0.5000 0.1847; neighbours 11 Fe at 2.44–3.48 Å, 2 Ho at 2.94–3.05 Å
Fe ×1 at 0.3491 0.5000 0.9808; neighbours 11 Fe at 2.41–3.48 Å, 2 Ho at 3.00 Å
Fe ×1 at 0.8562 0.5000 0.4739; neighbours 1 C at 1.86 Å, 10 Fe at 2.37–2.71 Å, 2 Ho at 3.09 Å
Fe ×1 at 0.7820 0.5000 0.8371; neighbours 1 C at 1.85 Å, 10 Fe at 2.40–2.70 Å, 2 Ho at 3.06–3.14 Å
Fe ×1 at 0.2828 0.5000 0.3352; neighbours 1 C at 1.85 Å, 10 Fe at 2.40–2.68 Å, 2 Ho at 3.05–3.11 Å
Fe ×1 at 0.3555 0.5000 0.6861; neighbours 11 Fe at 2.40–3.51 Å, 2 Ho at 2.97–3.03 Å
Fe ×1 at 0.8575 0.5000 0.1852; neighbours 11 Fe at 2.44–3.50 Å, 2 Ho at 2.95–3.06 Å
Fe ×1 at 0.8502 0.0000 0.5217; neighbours 11 Fe at 2.44–3.53 Å, 2 Ho at 3.00–3.06 Å
Fe ×1 at 0.3494 0.0000 0.0213; neighbours 11 Fe at 2.44–3.51 Å, 2 Ho at 3.00–3.04 Å
Fe ×1 at 0.2933 0.0000 0.6648; neighbours 11 Fe at 2.44–3.52 Å, 2 Ho at 3.00–3.04 Å
Fe ×1 at 0.7944 0.0000 0.1641; neighbours 11 Fe at 2.43–3.51 Å, 2 Ho at 2.98–3.04 Å
Fe ×1 at 0.8566 0.0000 0.8149; neighbours 11 Fe at 2.43–3.52 Å, 2 Ho at 2.99–3.06 Å
Fe ×1 at 0.3575 0.0000 0.3145; neighbours 11 Fe at 2.44–3.52 Å, 2 Ho at 2.99–3.06 Å
Fe ×1 at 0.1507 0.0000 0.5209; neighbours 11 Fe at 2.44–3.52 Å, 2 Ho at 3.00–3.05 Å
Fe ×1 at 0.6496 0.0000 0.0214; neighbours 11 Fe at 2.43–3.52 Å, 2 Ho at 3.00–3.04 Å
Fe ×1 at 0.7063 0.0000 0.6644; neighbours 11 Fe at 2.43–3.52 Å, 2 Ho at 2.99–3.06 Å
Fe ×1 at 0.2058 0.0000 0.1643; neighbours 11 Fe at 2.43–3.51 Å, 2 Ho at 2.99–3.04 Å
Fe ×1 at 0.1422 0.0000 0.8149; neighbours 11 Fe at 2.44–3.51 Å, 2 Ho at 2.99–3.06 Å
Fe ×1 at 0.6430 0.0000 0.3141; neighbours 11 Fe at 2.44–3.53 Å, 2 Ho at 3.00–3.06 Å
Fe ×2 at 0.4982 0.3556 0.8352; neighbours 13 Fe at 2.39–2.78 Å, 1 Ho at 2.94 Å
Fe ×2 at 0.0011 0.3556 0.3322; neighbours 13 Fe at 2.39–2.78 Å, 1 Ho at 2.94 Å
Fe ×2 at 0.9996 0.1429 0.6670; neighbours 13 Fe at 2.36–2.77 Å, 1 Ho at 2.95 Å
Fe ×2 at 0.4999 0.1433 0.1668; neighbours 13 Fe at 2.37–2.78 Å, 1 Ho at 2.95 Å
Fe ×2 at 0.0008 0.2481 0.4990; neighbours 10 Fe at 2.44–2.62 Å, 2 Ho at 3.19–3.23 Å
Fe ×2 at 0.4994 0.2499 0.0006; neighbours 10 Fe at 2.45–2.60 Å, 2 Ho at 3.19–3.21 Å
Fe ×2 at 0.2509 0.2482 0.7509; neighbours 10 Fe at 2.44–2.62 Å, 2 Ho at 3.19–3.22 Å
Fe ×2 at 0.7520 0.2481 0.2499; neighbours 10 Fe at 2.44–2.62 Å, 2 Ho at 3.19–3.24 Å
Fe ×2 at 0.7466 0.2468 0.7514; neighbours 10 Fe at 2.43–2.64 Å, 2 Ho at 3.18–3.27 Å
Fe ×2 at 0.2487 0.2481 0.2501; neighbours 10 Fe at 2.43–2.62 Å, 2 Ho at 3.19–3.24 Å
C ×1 at 0.9991 0.5000 0.8356; neighbours 4 Fe at 1.85–1.91 Å, 2 Ho at 2.46–2.49 Å
C ×1 at 0.5001 0.5000 0.3346; neighbours 4 Fe at 1.85–1.91 Å, 2 Ho at 2.46–2.49 Å
C ×1 at 0.7476 0.5000 0.5831; neighbours 4 Fe at 1.86–1.91 Å, 2 Ho at 2.46–2.49 Å
Volume 1038.0 Å³ per formula unit, formation energy -0.011 eV/atom